Crystal structures of GdAuSn (calculated, machine-learned potential, ±7 meV/atom)

A) P6_3mc, 68.8 Å³ per formula unit, relative energy 0 meV/atom
   Gd: 6 Au at 3.00–3.55 Å, 6 Sn at 3.14–3.38 Å, 8 Gd at 3.69–4.64 Å
   Sn: 4 Au at 2.77–3.00 Å, 6 Gd at 3.14–3.38 Å
   Au: 4 Sn at 2.77–3.00 Å, 6 Gd at 3.00–3.55 Å

B) F-43m, 74.2 Å³ per formula unit, relative energy 10 meV/atom
   Gd: 4 Au at 2.89 Å, 6 Sn at 3.33 Å, 12 Gd at 4.72 Å
   Sn: 4 Au at 2.89 Å, 6 Gd at 3.33 Å
   Au: 4 Gd at 2.89 Å, 4 Sn at 2.89 Å

* * *

Crystal structures of GdBO3

a) C2/c, 55.9 Å³ per formula unit, relative energy 0 meV/atom; a = 11.443 Å, b = 6.618 Å, c = 9.622 Å, β = 112.9 °
   Gd: 8 O at 2.28–2.48 Å
   B: 4 O at 1.44–1.50 Å
   O: 1 to 2 B at 1.44–1.50 Å, 2 to 3 Gd at 2.28–2.48 Å

b) R32, 55.8 Å³ per formula unit, relative energy 241 meV/atom; a = 6.335 Å, c = 14.459 Å
   Gd: 8 O at 2.28–2.51 Å
   B: 4 O at 1.44–1.48 Å
   O: 1 to 2 B at 1.44–1.48 Å, 2 to 3 Gd at 2.28–2.51 Å

c) Ama2, 60.5 Å³ per formula unit, relative energy 92 meV/atom; a = 8.631 Å, b = 6.556 Å, c = 4.279 Å
   Gd: 8 O at 2.27–2.78 Å
   B: 3 O at 1.36–1.38 Å
   O: 1 B at 1.36–1.38 Å, 2 to 3 Gd at 2.27–2.78 Å

* * *

Crystal structures of GdCo9Si4

a) I4/mcm, 169.3 Å³ per formula unit, relative energy 0 meV/atom
   Gd: 16 Co at 3.12–3.29 Å, 8 Si at 3.21 Å
   Co: 7 Co at 2.29–3.23 Å, 4 Si at 2.46–2.53 Å, 2 Gd at 3.29 Å
   Co: 4 Si at 2.29–2.41 Å, 7 Co at 2.49–3.04 Å, 2 Gd at 3.12 Å
   Co: 4 Si at 2.31 Å, 8 Co at 2.38–2.51 Å
   Si: 9 Co at 2.29–2.53 Å, 2 Gd at 3.21 Å
b) I4/mcm, 179.7 Å³ per formula unit, relative energy 301 meV/atom
   Gd: 18 Co at 3.00–3.68 Å, 8 Si at 3.15 Å
   Co: 7 Co at 2.13–3.02 Å, 4 Si at 2.29–2.89 Å, 2 Gd at 3.68 Å
   Co: 4 Si at 2.26–2.44 Å, 6 Co at 2.43–3.37 Å, 2 Gd at 3.22 Å
   Co: 4 Co at 2.13 Å, 2 Gd at 3.00 Å
   Si: 8 Co at 2.26–2.89 Å, 2 Gd at 3.15 Å